Reaction energies between solids at 0 K (computed, from a machine-learned potential)

Li2Se + SrS = Li2S + SrSe   −0.07 ± 0.15 eV
2 CsCl + BeBr2 = 2 CsBr + BeCl2   −0.61 ± 0.05 eV
2 Gd2S3 + 3 ZrSe2 = 2 Gd2Se3 + 3 ZrS2   0.31 ± 0.6 eV
2 Nd2O3 + 3 ZrS2 = 2 Nd2S3 + 3 ZrO2   −5.28 ± 0.4 eV


3 BeTe + 2 GaF3 → 3 BeF2 + Ga2Te3
Formation energies (eV): BeTe -1.12; GaF3 -11.76; BeF2 -10.73; Ga2Te3 -2.04.
ΔE = 3×(-10.73) + 1×(-2.04) − 3×(-1.12) − 2×(-11.76) = -7.35 ± 0.4 eV

6 AgF + Nd2O3 → 3 Ag2O + 2 NdF3
Formation energies (eV): AgF -2.115; Nd2O3 -18.724; Ag2O -0.361; NdF3 -17.610.
ΔE = 3×(-0.361) + 2×(-17.610) − 6×(-2.115) − 1×(-18.724) ≈ -4.89 ± 0.3 eV

3 KF + NdCl3 → 3 KCl + NdF3
Formation energies (eV): KF -5.89; NdCl3 -10.75; KCl -4.53; NdF3 -17.61.
ΔE = 3×(-4.53) + 1×(-17.61) − 3×(-5.89) − 1×(-10.75) = -2.78 ± 0.07 eV

6 CsI + La2Se3 → 3 Cs2Se + 2 LaI3
Formation energies (eV): CsI -3.61; La2Se3 -11.52; Cs2Se -3.88; LaI3 -6.98.
ΔE = 3×(-3.88) + 2×(-6.98) − 6×(-3.61) − 1×(-11.52) = 7.58 ± 0.5 eV


2 K3N + 3 MgBr2 = 6 KBr + Mg3N2   -381 ± 13 kcal/mol
3 K2Te + Gd2S3 = 3 K2S + Gd2Te3   73 ± 10 kcal/mol


SrBr2 + CdSe -> SrSe + CdBr2   22 ± 3 kcal/mol
2 Nd2Se3 + 3 HfI4 -> 4 NdI3 + 3 HfSe2   -22 ± 17 kcal/mol


4 K3N + 3 HfTe2 -> 6 K2Te + Hf3N4
Formation energies (eV): K3N 1.9275; HfTe2 -2.9707; K2Te -3.5568; Hf3N4 -12.3438.
ΔE = 6×(-3.5568) + 1×(-12.3438) − 4×(1.9275) − 3×(-2.9707) ≈ -32.48 ± 0.9 eV

2 Na2Se + HfTe2 -> 2 Na2Te + HfSe2
Formation energies (eV): Na2Se -3.805; HfTe2 -2.971; Na2Te -3.332; HfSe2 -4.607.
ΔE = 2×(-3.332) + 1×(-4.607) − 2×(-3.805) − 1×(-2.971) ≈ -0.69 ± 0.3 eV


Na2Se + SrS ⟶ Na2S + SrSe   16 ± 14 kJ/mol
Rb2Se + 2 CsCl ⟶ 2 RbCl + Cs2Se   3 ± 20 kJ/mol
K2Te + 2 AgBr ⟶ 2 KBr + Ag2Te   -276 ± 20 kJ/mol